Crystal structures (calculated, from a machine-learned potential, ±0.05 eV per atom)

Li3AlH6
Space group R-3 (No. 148), 60 atoms in the conventional cell
Cell: a = 7.928 Å, c = 9.361 Å
Li ×18 at 0.2255 0.2680 0.2086; neighbours 6 H at 1.87–2.07 Å
Al ×3 at 0.3333 0.6667 0.1667; neighbours 6 H at 1.73 Å
Al ×3 at 0.3333 0.6667 0.6667; neighbours 6 H at 1.73 Å
H ×18 at 0.8273 0.5164 0.2215; neighbours 1 Al at 1.73 Å, 3 Li at 1.90–2.02 Å
H ×18 at 0.3064 0.8350 0.2665; neighbours 1 Al at 1.73 Å, 3 Li at 1.87–2.07 Å
Volume 84.9 Å³ per formula unit, formation energy -3.39 eV per formula unit

---

LiMgAl3H12
Space group P2_1/c (No. 14), 68 atoms in the conventional cell
Cell: a = 8.205 Å, b = 8.681 Å, c = 13.889 Å, β = 124.68 °
Li ×4 at 0.1305 0.0284 0.8805; neighbours 6 H at 1.88–2.06 Å
Mg ×4 at 0.6287 0.9690 0.3826; neighbours 6 H at 1.86–1.91 Å
Al ×4 at 0.7648 0.8683 0.6551; neighbours 4 H at 1.59–1.63 Å
Al ×4 at 0.4760 0.6227 0.3611; neighbours 4 H at 1.60–1.62 Å
Al ×4 at 0.9579 0.2483 0.9959; neighbours 4 H at 1.59–1.63 Å
H ×4 at 0.6171 0.9294 0.6890; neighbours 1 Al at 1.62 Å, 1 Mg at 1.89 Å
H ×4 at 0.6377 0.8956 0.5139; neighbours 1 Al at 1.63 Å, 1 Mg at 1.89 Å
H ×4 at 0.7901 0.6875 0.6777; neighbours 1 Al at 1.59 Å, 1 Li at 1.89 Å
H ×4 at 0.9593 0.9723 0.7158; neighbours 1 Al at 1.59 Å, 1 Li at 1.95 Å
H ×4 at 0.4766 0.7879 0.3068; neighbours 1 Al at 1.62 Å, 1 Mg at 1.91 Å
H ×4 at 0.7024 0.5743 0.4545; neighbours 1 Al at 1.60 Å, 1 Li at 1.93 Å
H ×4 at 0.3778 0.5054 0.2518; neighbours 1 Al at 1.61 Å, 1 Mg at 1.86 Å
H ×4 at 0.3409 0.6242 0.4102; neighbours 1 Al at 1.60 Å, 1 Li at 2.02 Å
H ×4 at 0.9483 0.1876 0.8839; neighbours 1 Al at 1.60 Å, 1 Li at 2.06 Å
H ×4 at 0.7532 0.3390 0.9534; neighbours 1 Al at 1.63 Å, 1 Mg at 1.91 Å
H ×4 at 0.1260 0.3795 0.0624; neighbours 1 Al at 1.61 Å, 1 Mg at 1.87 Å
H ×4 at 0.0008 0.1237 0.0919; neighbours 1 Al at 1.59 Å, 1 Li at 1.88 Å
Volume 203.4 Å³ per formula unit, formation energy -2.23 eV per formula unit